# Ternary oxides from B2O3 and oxides of the lanthanides (computed, machine-learned potential, ±6 kcal/mol)

element	reaction	reaction energy per formula unit formed (kcal/mol)
La	La2O3 + 2 B2O3 ⟶ La2B4O9	-65
Sm	Sm2O3 + 2 B2O3 ⟶ Sm2B4O9	-53
Eu	Eu2O3 + 2 B2O3 ⟶ Eu2B4O9	-45
Gd	Gd2O3 + 2 B2O3 ⟶ Gd2B4O9	-50
Tb	Tb2O3 + 2 B2O3 ⟶ Tb2B4O9	-45
Dy	Dy2O3 + 2 B2O3 ⟶ Dy2B4O9	-46
Ho	Ho2O3 + 2 B2O3 ⟶ Ho2B4O9	-44
Er	Er2O3 + 2 B2O3 ⟶ Er2B4O9	-42
Lu	Lu2O3 + 2 B2O3 ⟶ Lu2B4O9	-31

* * *

# Ternary oxides from MoO2 and oxides of the lanthanides (±0.18 eV)

| element | reaction | reaction energy per formula unit formed (eV) | change in volume (%) |
| --- | --- | --- | --- |
| La | La2O3 + 2 MoO2 = La2Mo2O7 | -0.82 | -3.1 |
| Nd | Nd2O3 + 2 MoO2 = Nd2Mo2O7 | 0.00 | -5.2 |
| Sm | Sm2O3 + 2 MoO2 = Sm2Mo2O7 | 0.11 | -4.8 |
| Eu | Eu2O3 + 2 MoO2 = Eu2Mo2O7 | 0.23 | -4.5 |
| Gd | Gd2O3 + 2 MoO2 = Gd2Mo2O7 | 0.20 | -4.5 |
| Tb | Tb2O3 + 2 MoO2 = Tb2Mo2O7 | 0.30 | -4.2 |
| Dy | Dy2O3 + 2 MoO2 = Dy2Mo2O7 | 0.39 | -4.0 |

* * *

# Ternary oxides from Dy2O3 and oxides of the pnictogens (±0.1 eV)

element: P, As, Sb
reaction: P2O5 + Dy2O3 = 2 DyPO4, As2O5 + Dy2O3 = 2 DyAsO4, Sb2O5 + Dy2O3 = 2 DySbO4
reaction energy per formula unit formed (eV): -2.78, -1.95, -1.26

* * *

# Ternary oxides from Dy2O3 and oxides of group 5 (±2 kcal/mol)

V: reaction V2O5 + Dy2O3 → 2 DyVO4; energy per formula unit of product −31 kcal/mol. Nb: reaction Nb2O5 + Dy2O3 → 2 DyNbO4; energy per formula unit of product −24 kcal/mol. Ta: reaction Ta2O5 + Dy2O3 → 2 DyTaO4; energy per formula unit of product −23 kcal/mol.